Sr2EWO6, E = Fe, Co, Ni, Cu and Zn, space group I4/m (No. 87) (calculated, ±0.03 eV/atom)

compound: Sr2FeWO6, Sr2CoWO6, Sr2NiWO6, Sr2CuWO6, Sr2ZnWO6
a (Å): 5.549, 5.539, 5.523, 5.390, 5.551
c (Å): 8.031, 7.997, 7.923, 8.428, 8.010
E–O distance (Å): 2.07, 2.06, 2.04, 1.97, 2.07
formation energy (eV/atom): -2.696, -2.659, -2.658, -2.533, -2.751

* * *

Crystal structure (±0.03 eV per atom)

SrWO4
Space group I4_1/a (No. 88), 24 atoms in the conventional cell, origin choice 2
Cell: a = 5.401 Å, c = 11.876 Å
Sr ×4 at 0.0000 0.2500 0.6250
W ×4 at 0.5000 0.7500 0.6250
O ×16 at 0.3583 0.4861 0.2921
Volume 86.6 Å³ per formula unit, formation energy -17.09 eV per formula unit